# Relaxed crystal structure (calculated, ±0.03 eV/atom)

### Mg2Ti2O5
Space group Pmc2_1 (No. 26), 18 atoms in the conventional cell
Cell: a = 3.155 Å, b = 5.961 Å, c = 11.037 Å
Mg ×2; neighbours 4 O at 1.92–1.94 Å
Mg ×2; neighbours 6 O at 2.10–2.24 Å
Ti ×2; neighbours 5 O at 1.89–2.15 Å
Ti ×2; neighbours 5 O at 1.88–2.17 Å
O ×2; neighbours 2 Ti at 1.89–2.17 Å, 2 Mg at 2.17 Å
O ×2; neighbours 2 Mg at 1.94 Å, 2 Ti at 2.02–2.09 Å
O ×2; neighbours 2 Ti at 1.88–2.15 Å, 2 Mg at 2.10 Å
O ×2; neighbours 2 Ti at 1.92 Å, 2 Mg at 1.92–2.24 Å
O ×2; neighbours 2 Mg at 1.92–2.10 Å, 2 Ti at 2.03 Å
Volume 103.8 Å³ per formula unit, formation energy -2.867 eV/atom